## Crystal structures of CaFeClO2 (computed, machine-learned potential, ±0.8 kcal/mol)

a) Cm, 93.9 Å³ per formula unit, energy above the lowest 24.3 kcal/mol
   Ca: 3 O at 2.18–3.09 Å, 2 to 4 Cl at 2.79–2.85 Å
   Fe: 3 to 4 O at 1.78–1.95 Å, 0 to 1 Cl at 2.32 Å
   Cl: 0 to 1 Fe at 2.32 Å, 2 to 4 Ca at 2.79–2.85 Å
   O: 1 to 3 Fe at 1.78–1.95 Å, 1 to 2 Ca at 2.18–3.09 Å
b) C2/m, 80.1 Å³ per formula unit, energy above the lowest 0.0 kcal/mol
   Ca: 3 O at 2.28–2.36 Å, 4 Cl at 2.80–2.97 Å
   Fe: 5 O at 1.88–2.01 Å
   Cl: 4 Ca at 2.80–2.97 Å
   O: 2 to 3 Fe at 1.88–2.01 Å, 1 to 2 Ca at 2.28–2.36 Å
c) Pm, 75.7 Å³ per formula unit, energy above the lowest 40.3 kcal/mol
   Ca: 4 to 5 O at 2.27–2.57 Å, 2 to 3 Cl at 2.71–2.90 Å
   Fe: 2 to 4 O at 1.75–1.91 Å, 0 to 4 Cl at 2.44 Å
   Cl: 0 to 4 Fe at 2.44 Å, 1 to 4 Ca at 2.71–2.90 Å
   O: 1 to 2 Fe at 1.75–1.91 Å, 0 to 4 Ca at 2.27–2.57 Å


## Crystal structures of CaFeF5 (±1.1 kcal/mol)

A) C2/c, 100.0 Å³ per formula unit, energy above the lowest 0.2 kcal/mol
   Ca: 7 F at 2.21–2.44 Å
   Fe: 6 F at 1.87–1.97 Å
   F: 2 Fe at 1.97 Å, 1 Ca at 2.44 Å
   F: 1 Fe at 1.87 Å, 1 Ca at 2.21 Å
   F: 1 Fe at 1.93 Å, 2 Ca at 2.29–2.41 Å

B) P2_1/c, 98.0 Å³ per formula unit, energy above the lowest 0.0 kcal/mol
   Ca: 7 F at 2.21–2.46 Å
   Fe: 6 F at 1.86–1.97 Å
   F: 1 Fe at 1.96 Å, 2 Ca at 2.31–2.39 Å
   F: 1 Fe at 1.94 Å, 2 Ca at 2.29–2.38 Å
   F: 1 Fe at 1.86 Å, 1 Ca at 2.22 Å
   F: 1 Fe at 1.86 Å, 1 Ca at 2.21 Å
   F: 2 Fe at 1.96 Å, 1 Ca at 2.46 Å